# Crystal structures (calculated, machine-learned potential, ±0.05 eV per atom)

Zr6FeSn2
Space group P-62m (No. 189), 9 atoms in the conventional cell
Cell: a = 7.932 Å, c = 3.480 Å
Zr ×3 at 0.2435 0.2435 0.5000; neighbours 2 Fe at 2.60 Å, 2 Sn at 3.06 Å, 10 Zr at 3.24–3.48 Å
Zr ×3 at 0.6057 0.6057 0.0000; neighbours 4 Sn at 3.00 Å, 1 Fe at 3.13 Å, 12 Zr at 3.24–4.22 Å
Fe ×1 at 0.0000 0.0000 0.0000; neighbours 9 Zr at 2.60–3.13 Å, 2 Fe at 3.48 Å
Sn ×2 at 0.6667 0.3333 0.5000; neighbours 9 Zr at 3.00–3.06 Å
Volume 189.7 Å³ per formula unit, formation energy -4.11 eV per formula unit
Same arrangement of atoms: Hf6PtAl2, Hf6CoGa2, Zr6RuTe2, Hf6FeAl2

Ta2Fe
Space group C2/c (No. 15), 24 atoms in the conventional cell
Cell: a = 8.075 Å, b = 5.271 Å, c = 9.461 Å, β = 107.07 °
Ta ×4 at 0.5000 0.5000 0.5000; neighbours 6 Fe at 2.71–2.96 Å, 10 Ta at 2.73–4.23 Å
Ta ×8 at 0.8298 0.7467 0.7397; neighbours 5 Fe at 2.62–3.41 Å, 9 Ta at 2.69–3.26 Å
Ta ×4 at 0.0000 0.2591 0.7500; neighbours 6 Fe at 2.68–3.31 Å, 10 Ta at 2.69–4.23 Å
Fe ×8 at 0.8349 0.4987 0.4980; neighbours 11 Ta at 2.62–3.41 Å, 3 Fe at 2.66–2.99 Å
Volume 48.1 Å³ per formula unit, formation energy 0.52 eV per formula unit

TaFe
Space group R-3m (No. 166), 78 atoms in the conventional cell
Cell: a = 4.899 Å, c = 53.977 Å
Ta ×6 at 0.0000 0.0000 0.7735; neighbours 8 Ta at 2.61–3.12 Å, 6 Fe at 2.69 Å
Ta ×6 at 0.3333 0.6667 0.9416; neighbours 8 Ta at 2.61–3.11 Å, 6 Fe at 2.71 Å
Ta ×6 at 0.0000 0.0000 0.8255; neighbours 7 Ta at 2.81–2.95 Å, 9 Fe at 2.89–2.97 Å
Ta ×6 at 0.3333 0.6667 0.9928; neighbours 4 Ta at 2.76–2.93 Å, 12 Fe at 2.77–2.93 Å
Ta ×6 at 0.6667 0.3333 0.7490; neighbours 6 Fe at 2.83 Å, 9 Ta at 2.83–3.12 Å
Ta ×6 at 0.0000 0.0000 0.9177; neighbours 6 Fe at 2.81–2.83 Å, 9 Ta at 2.83–3.12 Å
Ta ×3 at 0.6667 0.3333 0.8333; neighbours 6 Fe at 2.56 Å, 6 Ta at 2.86 Å
Fe ×18 at 0.5003 0.0007 0.7036; neighbours 5 Fe at 2.44 Å, 7 Ta at 2.71–2.93 Å
Fe ×18 at 0.8369 0.6738 0.8724; neighbours 4 Fe at 2.40–2.50 Å, 8 Ta at 2.56–2.97 Å
Fe ×3 at 0.0000 0.0000 0.0000; neighbours 6 Fe at 2.45 Å, 6 Ta at 2.86 Å
Volume 28.8 Å³ per formula unit, formation energy -0.34 eV per formula unit
Same arrangement of atoms: MoCo, NbCo, NbFe